# Relaxed crystal structures (computed, from a machine-learned potential, ±5 kJ/mol per atom)

CaNbO12F2
Space group P1 (No. 1), 32 atoms in the conventional cell
Cell: a = 8.159 Å, b = 8.356 Å, c = 8.716 Å, α = 74.08 °, β = 68.53 °, γ = 62.82 °
Ca ×1 at 0.1043 0.0194 0.8245; neighbours 3 F at 2.14–2.33 Å, 4 O at 2.40–2.97 Å
Ca ×1 at 0.6678 0.0061 0.7252; neighbours 3 F at 2.18–2.37 Å, 3 O at 2.46–2.52 Å
Nb ×1 at 0.2017 0.4859 0.7314; neighbours 6 O at 1.74–2.21 Å, 1 F at 1.97 Å
Nb ×1 at 0.6138 0.0351 0.2621; neighbours 7 O at 1.69–2.84 Å, 1 F at 2.00 Å
O ×1 at 0.0466 0.3122 0.4854; neighbours 1 O at 1.20 Å
O ×1 at 0.4270 0.3212 0.7403; neighbours 1 Nb at 1.74 Å, 1 Ca at 2.47 Å
O ×1 at 0.2784 0.6350 0.5065; neighbours 1 O at 1.32 Å, 1 Nb at 2.06 Å
O ×1 at 0.6749 0.4147 0.3664; neighbours 1 O at 1.21 Å
O ×1 at 0.2033 0.0163 0.1218; neighbours 1 O at 1.21 Å, 1 Ca at 2.97 Å
O ×1 at 0.4346 0.6156 0.0729; neighbours 1 O at 1.21 Å
O ×1 at 0.9051 0.6961 0.7731; neighbours 1 O at 1.44 Å, 1 Nb at 2.21 Å, 1 Ca at 2.46 Å
O ×1 at 0.2183 0.5234 0.4829; neighbours 1 O at 1.32 Å, 1 Nb at 2.06 Å
O ×1 at 0.8828 0.6680 0.2815; neighbours 1 O at 1.20 Å, 1 Nb at 2.84 Å
O ×1 at 0.4382 0.2428 0.2945; neighbours 1 Nb at 1.69 Å
O ×1 at 0.6549 0.5852 0.6563; neighbours 1 O at 1.21 Å
O ×1 at 0.6405 0.0169 0.0196; neighbours 1 O at 1.47 Å, 1 Nb at 2.09 Å, 1 Ca at 2.52 Å
O ×1 at 0.4669 0.8731 0.3062; neighbours 1 O at 1.32 Å, 1 Nb at 2.07 Å
O ×1 at 0.1604 0.6887 0.8436; neighbours 1 O at 1.51 Å, 1 Nb at 2.02 Å, 1 Ca at 2.55 Å
O ×1 at 0.4710 0.8847 0.4526; neighbours 1 O at 1.32 Å, 1 Nb at 2.11 Å
O ×1 at 0.8707 0.0431 0.0926; neighbours 1 O at 1.47 Å, 1 Nb at 2.09 Å, 1 Ca at 2.40 Å
O ×1 at 0.5542 0.6767 0.0372; neighbours 1 O at 1.21 Å
O ×1 at 0.7739 0.3767 0.2289; neighbours 1 O at 1.21 Å
O ×1 at 0.9819 0.6497 0.9109; neighbours 2 O at 1.44–1.51 Å, 1 Nb at 2.10 Å
O ×1 at 0.6968 0.4556 0.7597; neighbours 1 O at 1.21 Å
O ×1 at 0.0520 0.6202 0.2114; neighbours 1 O at 1.20 Å
O ×1 at 0.0782 0.2355 0.3729; neighbours 1 O at 1.20 Å
O ×1 at 0.1347 0.9351 0.2466; neighbours 1 O at 1.21 Å
O ×1 at 0.7244 0.1456 0.0016; neighbours 2 O at 1.47 Å, 1 Nb at 2.22 Å, 1 Ca at 2.74 Å
F ×1 at 0.4058 0.9620 0.7678; neighbours 2 Ca at 2.16–2.22 Å
F ×1 at 0.7354 0.9945 0.4390; neighbours 1 Nb at 2.00 Å, 1 Ca at 2.37 Å
F ×1 at 0.0761 0.3141 0.8033; neighbours 1 Nb at 1.97 Å, 1 Ca at 2.33 Å
F ×1 at 0.9252 0.0510 0.6812; neighbours 2 Ca at 2.14–2.18 Å
Volume 243.9 Å³ per formula unit, formation energy -1790 kJ/mol

Ni4La8O17
Space group P1 (No. 1), 29 atoms in the conventional cell
Cell: a = 6.875 Å, b = 7.704 Å, c = 8.582 Å, α = 116.25 °, β = 97.21 °, γ = 106.53 °
La ×1 at 0.7194 0.2639 0.1732; neighbours 9 O at 2.38–2.86 Å
La ×1 at 0.7071 0.7662 0.1755; neighbours 10 O at 2.32–3.11 Å
La ×1 at 0.2757 0.4879 0.3257; neighbours 9 O at 2.37–2.97 Å
La ×1 at 0.2705 0.9805 0.3175; neighbours 9 O at 2.38–2.76 Å
La ×1 at 0.7271 0.0254 0.6834; neighbours 9 O at 2.41–2.75 Å
La ×1 at 0.7125 0.5166 0.6802; neighbours 10 O at 2.36–3.04 Å
La ×1 at 0.2850 0.7282 0.8228; neighbours 10 O at 2.34–3.06 Å
La ×1 at 0.2890 0.2294 0.8136; neighbours 10 O at 2.31–3.23 Å
Ni ×1 at 0.9984 0.2488 0.4957; neighbours 6 O at 1.96–2.15 Å
Ni ×1 at 0.9939 0.7489 0.5000; neighbours 6 O at 1.88–2.18 Å
Ni ×1 at 0.9996 0.0000 0.9972; neighbours 6 O at 1.89–2.17 Å
Ni ×1 at 0.0038 0.5003 0.0057; neighbours 6 O at 1.96–2.14 Å
O ×1 at 0.3428 0.1056 0.0839; neighbours 1 Ni at 2.17 Å, 5 La at 2.38–2.97 Å
O ×1 at 0.3351 0.6717 0.1470; neighbours 1 Ni at 2.14 Å, 5 La at 2.38–3.23 Å
O ×1 at 0.9730 0.1103 0.2354; neighbours 2 Ni at 1.89–1.96 Å, 4 La at 2.49–2.75 Å
O ×1 at 0.9704 0.6208 0.2504; neighbours 2 Ni at 1.88–1.96 Å, 4 La at 2.53–2.71 Å
O ×1 at 0.6584 0.1307 0.4260; neighbours 1 Ni at 2.15 Å, 5 La at 2.45–2.83 Å
O ×1 at 0.6519 0.6245 0.4193; neighbours 1 Ni at 2.16 Å, 5 La at 2.37–2.86 Å
O ×1 at 0.0044 0.5067 0.4998; neighbours 2 Ni at 1.89–1.96 Å, 4 La at 2.53–2.68 Å
O ×1 at 0.3336 0.3481 0.5256; neighbours 1 Ni at 2.15 Å, 5 La at 2.43–3.06 Å
O ×1 at 0.3405 0.8766 0.5826; neighbours 1 Ni at 2.18 Å, 5 La at 2.44–2.78 Å
O ×1 at 0.0066 0.0003 0.5054; neighbours 2 Ni at 1.89–1.97 Å, 4 La at 2.55–2.72 Å
O ×1 at 0.0183 0.3833 0.7548; neighbours 2 Ni at 1.96 Å, 4 La at 2.52–2.71 Å
O ×1 at 0.6653 0.9271 0.9098; neighbours 1 Ni at 2.15 Å, 5 La at 2.42–3.06 Å
O ×1 at 0.4969 0.5593 0.8762; neighbours 4 La at 2.31–2.36 Å
O ×1 at 0.6712 0.3163 0.9108; neighbours 1 Ni at 2.14 Å, 5 La at 2.41–3.11 Å
O ×1 at 0.9927 0.8682 0.7475; neighbours 2 Ni at 1.91 Å, 4 La at 2.59–2.70 Å
O ×1 at 0.0459 0.2591 0.0077; neighbours 2 Ni at 1.89–1.97 Å, 4 La at 2.48–2.80 Å
O ×1 at 0.9786 0.7460 0.9942; neighbours 2 Ni at 1.91–1.99 Å, 4 La at 2.54–2.72 Å
Volume 373.7 Å³ per formula unit, formation energy -8191 kJ/mol

TiNbRe2
Space group Fm-3m (No. 225), 16 atoms in the conventional cell
Cell: a = 6.282 Å
Ti ×4 at 0.0000 0.0000 0.0000; neighbours 8 Re at 2.72 Å, 6 Nb at 3.14 Å
Nb ×4 at 0.5000 0.5000 0.5000; neighbours 8 Re at 2.72 Å, 6 Ti at 3.14 Å
Re ×8 at 0.7500 0.7500 0.2500; neighbours 4 Ti at 2.72 Å, 4 Nb at 2.72 Å, 6 Re at 3.14 Å
Volume 62.0 Å³ per formula unit, formation energy -135 kJ/mol

BaTeF6
Space group Fdd2 (No. 43), 128 atoms in the conventional cell
Cell: a = 14.955 Å, b = 15.146 Å, c = 8.895 Å
Ba ×16 at 0.4238 0.6169 0.8294; neighbours 11 F at 2.58–3.11 Å
Te ×16 at 0.6443 0.6068 0.5188; neighbours 5 F at 1.88–2.00 Å
F ×16 at 0.3908 0.7994 0.8753; neighbours 1 Te at 1.98 Å, 2 Ba at 2.84–2.98 Å
F ×16 at 0.5050 0.8425 0.6231; neighbours 1 Te at 2.00 Å, 2 Ba at 2.73–2.89 Å
F ×16 at 0.8409 0.7070 0.6108; neighbours 1 Te at 1.88 Å, 1 Ba at 3.11 Å
F ×16 at 0.6659 0.9846 0.0840; neighbours 1 Te at 1.97 Å, 2 Ba at 2.99 Å
F ×16 at 0.4810 0.8939 0.0781; neighbours 1 Te at 1.95 Å, 1 Ba at 2.66 Å
F ×16 at 0.5839 0.5514 0.8692; neighbours 3 Ba at 2.58–2.62 Å
Volume 125.9 Å³ per formula unit, formation energy -2287 kJ/mol

TaOsPb
Space group F-43m (No. 216), 12 atoms in the conventional cell
Cell: a = 6.317 Å
Ta ×4 at 0.7500 0.7500 0.7500; neighbours 4 Pb at 2.74 Å, 4 Os at 2.74 Å
Os ×4 at 0.5000 0.0000 0.5000; neighbours 4 Ta at 2.74 Å, 6 Pb at 3.16 Å
Pb ×4 at 0.5000 0.5000 0.5000; neighbours 4 Ta at 2.74 Å, 6 Os at 3.16 Å
Volume 63.0 Å³ per formula unit, formation energy 240 kJ/mol

Mg3Si4
Space group Pm (No. 6), 14 atoms in the conventional cell
Cell: a = 8.135 Å, b = 3.636 Å, c = 9.542 Å, β = 114.11 °
Mg ×1 at 0.9754 0.0000 0.4471; neighbours 8 Si at 2.78–3.05 Å, 1 Mg at 2.90 Å
Mg ×1 at 0.1534 0.5000 0.2235; neighbours 2 Si at 2.81–2.88 Å, 6 Mg at 3.25–3.33 Å
Mg ×1 at 0.4458 0.5000 0.9354; neighbours 6 Si at 2.74–3.05 Å, 4 Mg at 3.13–3.22 Å
Mg ×1 at 0.7793 0.0000 0.1154; neighbours 5 Si at 2.72–3.02 Å, 5 Mg at 2.90–3.33 Å
Mg ×1 at 0.4863 0.0000 0.4510; neighbours 9 Si at 2.60–3.07 Å, 2 Mg at 3.25 Å
Mg ×1 at 0.1122 0.0000 0.9200; neighbours 6 Si at 2.70–2.83 Å, 4 Mg at 3.22–3.32 Å
Si ×1 at 0.7758 0.5000 0.5679; neighbours 4 Si at 2.38–2.55 Å, 4 Mg at 2.82–2.97 Å
Si ×1 at 0.6522 0.5000 0.2833; neighbours 3 Si at 2.47 Å, 7 Mg at 2.88–3.07 Å
Si ×1 at 0.2901 0.5000 0.5536; neighbours 3 Si at 2.42 Å, 5 Mg at 2.84–2.96 Å
Si ×1 at 0.4489 0.0000 0.7210; neighbours 3 Si at 2.35–2.42 Å, 3 Mg at 2.72–2.74 Å
Si ×1 at 0.4348 0.0000 0.1634; neighbours 2 Si at 2.47 Å, 5 Mg at 2.60–3.02 Å
Si ×1 at 0.7482 0.0000 0.7446; neighbours 5 Si at 2.35–2.55 Å, 2 Mg at 2.74 Å
Si ×1 at 0.0960 0.5000 0.6892; neighbours 2 Si at 2.38–2.42 Å, 5 Mg at 2.78–2.86 Å
Si ×1 at 0.8550 0.5000 0.9381; neighbours 2 Si at 2.48 Å, 5 Mg at 2.72–2.83 Å
Volume 128.8 Å³ per formula unit, formation energy 82 kJ/mol

LaPrCo4P4
Space group P4/mmm (No. 123), 10 atoms in the conventional cell
Cell: a = 3.885 Å, c = 10.010 Å
La ×1 at 0.0000 0.0000 0.5000; neighbours 10 P at 3.11–3.74 Å, 8 Co at 3.24 Å, 4 La at 3.89 Å
Pr ×1 at 0.5000 0.5000 0.0000; neighbours 10 P at 3.03–3.54 Å, 8 Co at 3.10 Å, 4 Pr at 3.89 Å
Co ×4 at 0.0000 0.5000 0.2412; neighbours 4 P at 2.25 Å, 4 Co at 2.75 Å, 2 Pr at 3.10 Å, 2 La at 3.24 Å
P ×2 at 0.0000 0.0000 0.1265; neighbours 4 Co at 2.26 Å, 1 P at 2.53 Å, 4 Pr at 3.03 Å, 1 La at 3.74 Å
P ×2 at 0.5000 0.5000 0.6463; neighbours 4 Co at 2.25 Å, 4 La at 3.11 Å, 1 Pr at 3.54 Å
Volume 151.1 Å³ per formula unit, formation energy -992 kJ/mol

MgCu2Rh4S8
Space group R-3m (No. 166), 45 atoms in the conventional cell
Cell: a = 6.912 Å, c = 17.699 Å
Mg ×3 at 0.3333 0.6667 0.6667; neighbours 6 S at 2.59 Å
Cu ×6 at 0.3333 0.6667 0.8071; neighbours 4 S at 2.20–2.42 Å
Rh ×9 at 0.3333 0.1667 0.6667; neighbours 6 S at 2.34–2.38 Å
Rh ×3 at 0.0000 0.0000 0.5000; neighbours 6 S at 2.38 Å
S ×18 at 0.5143 0.4857 0.7468; neighbours 3 Rh at 2.38 Å, 1 Cu at 2.42 Å, 1 Mg at 2.59 Å
S ×6 at 0.0000 0.0000 0.7353; neighbours 1 Cu at 2.20 Å, 3 Rh at 2.34 Å
Volume 244.1 Å³ per formula unit, formation energy -899 kJ/mol

---

# Relaxed crystal structures (±0.05 eV per atom)

Pm3Ag
Space group P6_3/m (No. 176), 8 atoms in the conventional cell
Cell: a = 6.976 Å, c = 5.376 Å
Pm ×6 at 0.3477 0.2479 0.7500; neighbours 4 Ag at 2.97–4.01 Å, 10 Pm at 3.45–4.08 Å
Ag ×2 at 0.6667 0.3333 0.2500; neighbours 12 Pm at 2.97–4.01 Å
Volume 113.3 Å³ per formula unit, formation energy -0.27 eV per formula unit

---

Na2CuP2O7
Space group C2/c (No. 15), 48 atoms in the conventional cell
Cell: a = 14.574 Å, b = 5.700 Å, c = 7.997 Å, β = 114.88 °
Na ×8 at 0.7298 0.3607 0.7984; neighbours 6 O at 2.29–2.61 Å
Cu ×4 at 0.5000 0.5000 0.0000; neighbours 4 O at 1.90–1.96 Å
P ×8 at 0.8948 0.6569 0.1550; neighbours 4 O at 1.49–1.61 Å
O ×4 at 0.5000 0.0163 0.2500; neighbours 2 P at 1.61 Å
O ×8 at 0.8920 0.8323 0.2985; neighbours 1 P at 1.54 Å, 1 Cu at 1.96 Å, 2 Na at 2.38–2.61 Å
O ×8 at 0.8109 0.4827 0.1015; neighbours 1 P at 1.49 Å, 3 Na at 2.29–2.50 Å
O ×8 at 0.8984 0.2170 0.4899; neighbours 1 P at 1.52 Å, 1 Cu at 1.90 Å, 1 Na at 2.32 Å
Volume 150.7 Å³ per formula unit, formation energy -27.59 eV per formula unit

---

Mg14CoVO16
Space group P4/mmm (No. 123), 32 atoms in the conventional cell
Cell: a = 8.397 Å, c = 4.198 Å
Mg ×2 at 0.0000 0.5000 0.0000; neighbours 6 O at 2.07–2.10 Å
Mg ×4 at 0.0000 0.2499 0.5000; neighbours 6 O at 2.10 Å
Mg ×4 at 0.5000 0.2486 0.5000; neighbours 6 O at 2.09–2.11 Å
Mg ×4 at 0.2492 0.2492 0.0000; neighbours 6 O at 2.09 Å
V ×1 at 0.5000 0.5000 0.0000; neighbours 6 O at 2.10–2.13 Å
Co ×1 at 0.0000 0.0000 0.0000; neighbours 6 O at 2.10–2.12 Å
O ×4 at 0.2528 0.0000 0.0000; neighbours 5 Mg at 2.08–2.10 Å, 1 Co at 2.12 Å
O ×4 at 0.2463 0.5000 0.0000; neighbours 5 Mg at 2.07–2.11 Å, 1 V at 2.13 Å
O ×4 at 0.2500 0.2500 0.5000; neighbours 6 Mg at 2.10 Å
O ×1 at 0.0000 0.0000 0.5000; neighbours 4 Mg at 2.10 Å, 2 Co at 2.10 Å
O ×2 at 0.0000 0.5000 0.5000; neighbours 6 Mg at 2.09 Å
O ×1 at 0.5000 0.5000 0.5000; neighbours 2 V at 2.10 Å, 4 Mg at 2.11 Å
Volume 296.0 Å³ per formula unit, formation energy -94.13 eV per formula unit

---

Li2Zr4As3P3O24
Space group R32 (No. 155), 108 atoms in the conventional cell
Cell: a = 8.984 Å, c = 22.053 Å
Li ×6 at 0.6667 0.3333 0.5955; neighbours 3 O at 2.14 Å
Zr ×6 at 0.6667 0.3333 0.4463; neighbours 6 O at 2.03–2.10 Å
Zr ×6 at 0.0000 0.0000 0.6036; neighbours 6 O at 2.03–2.11 Å
As ×9 at 0.6262 0.6667 0.6667; neighbours 4 O at 1.66 Å
P ×9 at 0.2943 0.2943 0.5000; neighbours 4 O at 1.53 Å
O ×18 at 0.6884 0.1606 0.5046; neighbours 1 P at 1.53 Å, 1 Zr at 2.10 Å
O ×18 at 0.0190 0.1784 0.6694; neighbours 1 As at 1.67 Å, 1 Zr at 2.11 Å, 1 Li at 2.14 Å
O ×18 at 0.5238 0.6709 0.7288; neighbours 1 As at 1.66 Å, 1 Zr at 2.03 Å
O ×18 at 0.1909 0.1967 0.5561; neighbours 1 P at 1.53 Å, 1 Zr at 2.03 Å
Volume 513.9 Å³ per formula unit, formation energy -96.74 eV per formula unit